Relaxed crystal structures (calculated, ±1.2 kcal/mol per atom)

### Li2Cu3Zn
Space group R-3m (No. 166), 18 atoms in the conventional cell
Cell: a = 4.930 Å, c = 12.141 Å
Li ×6; neighbours 9 Cu at 2.88–2.93 Å, 3 Zn at 2.90 Å, 4 Li at 2.98–3.04 Å
Zn ×3; neighbours 6 Cu at 2.47 Å, 6 Li at 2.90 Å
Cu ×9; neighbours 4 Cu at 2.46 Å, 2 Zn at 2.47 Å, 6 Li at 2.88–2.93 Å
Volume 85.2 Å³ per formula unit, formation energy -9 kcal/mol
Same arrangement of atoms: Er2Al3Ga, Zr2Fe3Al, Nd2Al3Ga, Be3Ti2Ga

---

### Re2O9
Space group P2_1 (No. 4), 22 atoms in the conventional cell
Cell: a = 7.372 Å, b = 7.451 Å, c = 7.708 Å, β = 117.95 °
Re ×2; neighbours 4 O at 1.70–1.89 Å
Re ×2; neighbours 4 O at 1.69–1.85 Å
O ×2; neighbours 2 Re at 1.85–1.89 Å
O ×2; neighbours 1 Re at 1.69 Å
O ×2; neighbours 1 Re at 1.70 Å
O ×2; neighbours 1 Re at 1.70 Å
O ×2; neighbours 1 Re at 1.70 Å
O ×2; neighbours 1 Re at 1.71 Å
O ×2; neighbours 1 Re at 1.71 Å
O ×2; neighbours 1 O at 1.20 Å
O ×2; neighbours 1 O at 1.20 Å
Volume 187.0 Å³ per formula unit, formation energy -295 kcal/mol

---

### Mn2BiPO6
Space group Pnma (No. 62), 40 atoms in the conventional cell
Cell: a = 12.001 Å, b = 5.351 Å, c = 8.086 Å
Mn ×4; neighbours 5 O at 2.08–2.16 Å
Mn ×4; neighbours 5 O at 2.06–2.15 Å
Bi ×4; neighbours 5 O at 2.18–2.85 Å
P ×4; neighbours 4 O at 1.52–1.55 Å
O ×8; neighbours 1 P at 1.55 Å, 2 Mn at 2.15 Å
O ×4; neighbours 1 P at 1.53 Å, 1 Mn at 2.06 Å, 1 Bi at 2.85 Å
O ×8; neighbours 2 Mn at 2.12 Å, 2 Bi at 2.18–2.24 Å
O ×4; neighbours 1 P at 1.52 Å, 1 Mn at 2.08 Å
Volume 129.8 Å³ per formula unit, formation energy -497 kcal/mol